## Crystal structures (calculated, machine-learned potential, ±0.05 eV per atom)

### SnW3P6O24
Space group P1 (No. 1), 34 atoms in the conventional cell
Cell: a = 8.529 Å, b = 8.543 Å, c = 8.851 Å, α = 118.78 °, β = 90.14 °, γ = 119.78 °
Sn ×1 at 0.8567 0.7097 0.5676; neighbours 6 O at 2.00–2.02 Å
P ×1 at 0.7501 0.7826 0.2467; neighbours 4 O at 1.52–1.54 Å
P ×1 at 0.0362 0.5031 0.2524; neighbours 4 O at 1.51–1.55 Å
P ×1 at 0.4730 0.2168 0.2534; neighbours 4 O at 1.50–1.57 Å
P ×1 at 0.5304 0.7805 0.7448; neighbours 4 O at 1.51–1.55 Å
P ×1 at 0.9609 0.4988 0.7482; neighbours 4 O at 1.50–1.57 Å
P ×1 at 0.2474 0.2142 0.7542; neighbours 4 O at 1.51–1.53 Å
W ×1 at 0.3580 0.7088 0.0724; neighbours 6 O at 1.89–1.97 Å
W ×1 at 0.1469 0.2944 0.4346; neighbours 6 O at 1.88–1.99 Å
W ×1 at 0.6384 0.2868 0.9236; neighbours 6 O at 1.97–2.03 Å
O ×1 at 0.8740 0.3859 0.0865; neighbours 1 P at 1.51 Å, 1 W at 1.99 Å
O ×1 at 0.4867 0.2189 0.0854; neighbours 1 P at 1.50 Å, 1 W at 2.03 Å
O ×1 at 0.7126 0.5902 0.0641; neighbours 1 P at 1.53 Å, 1 W at 1.98 Å
O ×1 at 0.9447 0.9804 0.2923; neighbours 1 P at 1.53 Å, 1 W at 1.97 Å
O ×1 at 0.7362 0.7396 0.3953; neighbours 1 P at 1.52 Å, 1 Sn at 2.02 Å
O ×1 at 0.6012 0.8298 0.2307; neighbours 1 P at 1.54 Å, 1 W at 1.95 Å
O ×1 at 0.0389 0.3332 0.2668; neighbours 1 P at 1.53 Å, 1 W at 1.98 Å
O ×1 at 0.2250 0.6347 0.2229; neighbours 1 P at 1.55 Å, 1 W at 1.89 Å
O ×1 at 0.3487 0.6110 0.5812; neighbours 1 P at 1.53 Å, 1 W at 1.99 Å
O ×1 at 0.4057 0.9974 0.2169; neighbours 1 P at 1.51 Å, 1 W at 1.96 Å
O ×1 at 0.6838 0.7393 0.7169; neighbours 1 P at 1.51 Å, 1 Sn at 2.01 Å
O ×1 at 0.9956 0.3553 0.5774; neighbours 1 P at 1.57 Å, 1 W at 1.89 Å
O ×1 at 0.0322 0.6688 0.4234; neighbours 1 P at 1.51 Å, 1 Sn at 2.02 Å
O ×1 at 0.3132 0.2527 0.3074; neighbours 1 P at 1.57 Å, 1 W at 1.88 Å
O ×1 at 0.5955 0.9995 0.7836; neighbours 1 P at 1.51 Å, 1 W at 1.97 Å
O ×1 at 0.6561 0.3866 0.4118; neighbours 1 P at 1.51 Å, 1 Sn at 2.02 Å
O ×1 at 0.7700 0.3476 0.7497; neighbours 1 P at 1.50 Å, 1 W at 2.02 Å
O ×1 at 0.9752 0.6758 0.7358; neighbours 1 P at 1.51 Å, 1 Sn at 2.01 Å
O ×1 at 0.3983 0.1692 0.7579; neighbours 1 P at 1.52 Å, 1 W at 1.97 Å
O ×1 at 0.2494 0.2615 0.6083; neighbours 1 P at 1.53 Å, 1 W at 1.97 Å
O ×1 at 0.0514 0.0306 0.7214; neighbours 1 P at 1.51 Å, 1 Sn at 2.00 Å
O ×1 at 0.3054 0.4176 0.9390; neighbours 1 P at 1.53 Å, 1 W at 1.96 Å
O ×1 at 0.4833 0.7730 0.9118; neighbours 1 P at 1.55 Å, 1 W at 1.91 Å
O ×1 at 0.1189 0.6057 0.9158; neighbours 1 P at 1.52 Å, 1 W at 1.97 Å
Volume 465.2 Å³ per formula unit, formation energy -77.59 eV per formula unit

### VFeCoSb
Space group F-43m (No. 216), 16 atoms in the conventional cell
Cell: a = 5.993 Å
V ×4 at 0.5000 0.5000 0.5000; neighbours 4 Co at 2.60 Å, 4 Fe at 2.60 Å, 6 Sb at 3.00 Å
Fe ×4 at 0.7500 0.2500 0.2500; neighbours 4 Sb at 2.60 Å, 4 V at 2.60 Å, 6 Co at 3.00 Å
Co ×4 at 0.2500 0.7500 0.7500; neighbours 4 Sb at 2.60 Å, 4 V at 2.60 Å, 6 Fe at 3.00 Å
Sb ×4 at 0.5000 0.0000 0.5000; neighbours 4 Fe at 2.60 Å, 4 Co at 2.60 Å, 6 V at 3.00 Å
Volume 53.8 Å³ per formula unit, formation energy -0.14 eV per formula unit

### MoW3Te2Se2S4
Space group P3m1 (No. 156), 12 atoms in the conventional cell
Cell: a = 3.262 Å, c = 35.917 Å
Te ×1 at 0.3333 0.6667 0.3357; neighbours 3 Mo at 2.68 Å, 6 Te at 3.26 Å
Te ×1 at 0.3333 0.6667 0.2298; neighbours 3 Mo at 2.68 Å, 6 Te at 3.26 Å
Mo ×1 at 0.6667 0.3333 0.2827; neighbours 6 Te at 2.68 Å, 6 Mo at 3.26 Å
W ×1 at 0.3333 0.6667 0.0969; neighbours 6 S at 2.43 Å
W ×1 at 0.3333 0.6667 0.4742; neighbours 6 Se at 2.52 Å
W ×1 at 0.6667 0.3333 0.6491; neighbours 6 S at 2.43 Å
Se ×1 at 0.6667 0.3333 0.4274; neighbours 3 W at 2.52 Å
Se ×1 at 0.6667 0.3333 0.5209; neighbours 3 W at 2.52 Å
S ×1 at 0.3333 0.6667 0.6918; neighbours 3 W at 2.43 Å
S ×1 at 0.6667 0.3333 0.0542; neighbours 3 W at 2.43 Å
S ×1 at 0.6667 0.3333 0.1396; neighbours 3 W at 2.43 Å
S ×1 at 0.3333 0.6667 0.6064; neighbours 3 W at 2.43 Å
Volume 330.9 Å³ per formula unit, formation energy -7.41 eV per formula unit

### Li3Co4NbO8
Space group C2/m (No. 12), 32 atoms in the conventional cell
Cell: a = 10.195 Å, b = 6.022 Å, c = 6.024 Å, β = 125.90 °
Li ×4 at 0.2500 0.7500 0.5000; neighbours 6 O at 2.03–2.21 Å
Li ×2 at 0.5000 0.5000 0.0000; neighbours 6 O at 2.15–2.25 Å
Nb ×2 at 0.5000 0.0000 0.5000; neighbours 6 O at 1.98–2.01 Å
Co ×2 at 0.5000 0.5000 0.5000; neighbours 6 O at 2.07–2.13 Å
Co ×4 at 0.2500 0.2500 0.0000; neighbours 6 O at 2.05–2.13 Å
Co ×2 at 0.5000 0.0000 0.0000; neighbours 6 O at 2.07–2.13 Å
O ×4 at 0.2392 0.5000 0.7392; neighbours 1 Nb at 1.98 Å, 3 Li at 2.13–2.15 Å, 2 Co at 2.13 Å
O ×8 at 0.5050 0.7639 0.2688; neighbours 1 Nb at 2.01 Å, 2 Li at 2.03–2.25 Å, 3 Co at 2.11–2.13 Å
O ×4 at 0.2497 0.0000 0.7683; neighbours 4 Co at 2.05–2.07 Å, 2 Li at 2.21 Å
Volume 149.8 Å³ per formula unit, formation energy -30.45 eV per formula unit

---

### SmEu2NbO6
Space group Fm-3m (No. 225), 40 atoms in the conventional cell
Cell: a = 8.398 Å
Sm ×4 at 0.0000 0.0000 0.5000
Eu ×8 at 0.2500 0.2500 0.2500
Nb ×4 at 0.0000 0.5000 0.5000
O ×24 at 0.2344 0.5000 0.5000
Volume 148.1 Å³ per formula unit, formation energy -32.51 eV per formula unit

### BeLaAl3
Space group I-4m2 (No. 119), 10 atoms in the conventional cell
Cell: a = 4.250 Å, c = 10.745 Å
La ×2 at 0.5000 0.0000 0.2500
Be ×2 at 0.0000 0.0000 0.5000
Al ×2 at 0.5000 0.5000 0.5000
Al ×4 at 0.0000 0.5000 0.3693
Volume 97.0 Å³ per formula unit, formation energy -1.51 eV per formula unit

### ZnGeS3O12
Space group R3c (No. 161), 102 atoms in the conventional cell
Cell: a = 7.904 Å, c = 23.091 Å
Zn ×6 at 0.6667 0.3333 0.6841
Ge ×6 at 0.6667 0.3333 0.9898
S ×18 at 0.6111 0.6439 0.9171
O ×18 at 0.5611 0.7459 0.9591
O ×18 at 0.7713 0.9103 0.6993
O ×18 at 0.6148 0.0920 0.7317
O ×18 at 0.5707 0.4514 0.9403
Volume 208.2 Å³ per formula unit, formation energy -27.00 eV per formula unit

### Co4SnSb12
Space group Im-3 (No. 204), 34 atoms in the conventional cell
Cell: a = 9.081 Å
Co ×8 at 0.7500 0.2500 0.7500
Sn ×2 at 0.5000 0.5000 0.5000
Sb ×24 at 0.6581 0.5000 0.8336
Volume 374.4 Å³ per formula unit, formation energy -2.82 eV per formula unit